Relaxed crystal structures (calculated, machine-learned potential, ±5 kJ/mol per atom)

### NiZr2Se4
Space group C2/m (No. 12), 14 atoms in the conventional cell
Cell: a = 13.684 Å, b = 3.693 Å, c = 6.404 Å, β = 117.88 °
Zr ×4; neighbours 6 Se at 2.67–2.72 Å
Ni ×2; neighbours 6 Se at 2.53–2.55 Å
Se ×4; neighbours 1 Ni at 2.53 Å, 3 Zr at 2.67–2.69 Å
Se ×4; neighbours 2 Ni at 2.55 Å, 3 Zr at 2.69–2.72 Å
Volume 143.0 Å³ per formula unit, formation energy -859 kJ/mol

### Ba2NbN3
Space group C2/c (No. 15), 48 atoms in the conventional cell
Cell: a = 6.124 Å, b = 11.747 Å, c = 13.189 Å, β = 91.90 °
Ba ×8; neighbours 7 N at 2.76–3.46 Å
Ba ×8; neighbours 7 N at 2.79–3.31 Å
Nb ×8; neighbours 4 N at 1.90–2.00 Å
N ×8; neighbours 1 Nb at 1.90 Å, 5 Ba at 2.80–3.31 Å
N ×4; neighbours 2 Nb at 1.99 Å, 4 Ba at 2.97–3.13 Å
N ×4; neighbours 2 Nb at 2.00 Å, 4 Ba at 2.87–3.31 Å
N ×8; neighbours 1 Nb at 1.92 Å, 5 Ba at 2.76–3.46 Å
Volume 118.5 Å³ per formula unit, formation energy -647 kJ/mol

### CoC8N2Cl4
Space group P2_1 (No. 4), 60 atoms in the conventional cell
Cell: a = 8.271 Å, b = 8.588 Å, c = 17.153 Å, β = 90.18 °
Co ×2; neighbours 2 C at 1.78–1.97 Å, 1 N at 1.98 Å, 3 Cl at 2.24–2.95 Å
Co ×2; neighbours 2 C at 1.78–1.97 Å, 1 N at 1.98 Å, 3 Cl at 2.24–2.95 Å
C ×2; neighbours 2 C at 1.33–1.41 Å, 1 N at 1.34 Å
C ×2; neighbours 2 C at 1.33–1.41 Å, 1 N at 1.34 Å
C ×2; neighbours 1 N at 1.17 Å, 1 Co at 1.97 Å
C ×2; neighbours 1 N at 1.17 Å, 1 Co at 1.97 Å
C ×2; neighbours 2 C at 1.21–1.37 Å
C ×2; neighbours 2 C at 1.21–1.37 Å
C ×2; neighbours 2 C at 1.41–1.43 Å
C ×2; neighbours 3 C at 1.33–1.43 Å
C ×2; neighbours 3 C at 1.33–1.43 Å
C ×2; neighbours 2 C at 1.41–1.43 Å
C ×2; neighbours 2 Cl at 1.67–1.70 Å, 1 Co at 1.78 Å
C ×2; neighbours 2 Cl at 1.67–1.70 Å, 1 Co at 1.78 Å
C ×2; neighbours 2 C at 1.21–1.39 Å
C ×2; neighbours 1 N at 1.16 Å, 1 C at 1.37 Å
C ×2; neighbours 1 N at 1.16 Å, 1 C at 1.37 Å
C ×2; neighbours 2 C at 1.21–1.39 Å
N ×2; neighbours 2 C at 1.17–1.34 Å
N ×2; neighbours 2 C at 1.17–1.34 Å
N ×2; neighbours 1 C at 1.16 Å, 1 Co at 1.98 Å
N ×2; neighbours 1 C at 1.16 Å, 1 Co at 1.98 Å
Cl ×2; neighbours 1 Co at 2.24 Å
Cl ×2; neighbours 1 Co at 2.24 Å
Cl ×2; neighbours 1 C at 1.67 Å
Cl ×2; neighbours 1 C at 1.70 Å, 1 Co at 2.95 Å
Cl ×2; neighbours 1 C at 1.70 Å, 1 Co at 2.95 Å
Cl ×2; neighbours 1 C at 1.67 Å
Cl ×2; neighbours 1 Co at 2.25 Å
Cl ×2; neighbours 1 Co at 2.25 Å
Volume 304.6 Å³ per formula unit, formation energy 914 kJ/mol